## Relaxed crystal structures (calculated, ±0.03 eV per atom)

LiMnP2O8
Space group P2_1/c (No. 14), 24 atoms in the conventional cell
Cell: a = 4.716 Å, b = 8.311 Å, c = 7.664 Å, β = 126.23 °
Li ×2 at 0.5000 0.5000 0.5000; neighbours 6 O at 1.95–2.26 Å
Mn ×2 at 0.0000 0.5000 0.0000; neighbours 6 O at 1.85–1.91 Å
P ×4 at 0.7407 0.1694 0.7532; neighbours 4 O at 1.53–1.55 Å
O ×4 at 0.7053 0.3527 0.7725; neighbours 1 P at 1.55 Å, 1 Mn at 1.90 Å, 1 Li at 2.10 Å
O ×4 at 0.8431 0.0980 0.9688; neighbours 1 P at 1.54 Å, 1 Li at 1.95 Å
O ×4 at 0.0175 0.3754 0.2163; neighbours 1 P at 1.54 Å, 1 Mn at 1.91 Å, 1 Li at 2.26 Å
O ×4 at 0.3789 0.1173 0.5561; neighbours 1 P at 1.53 Å, 1 Mn at 1.85 Å
Volume 121.2 Å³ per formula unit, formation energy -25.21 eV per formula unit

LiMnPO4
Space group Cmcm (No. 63), 28 atoms in the conventional cell
Cell: a = 5.542 Å, b = 8.350 Å, c = 6.206 Å
Li ×4 at 0.5000 0.6650 0.7500; neighbours 4 O at 1.97–2.05 Å
Mn ×4 at 0.0000 0.5000 0.0000; neighbours 6 O at 2.13–2.20 Å
P ×4 at 0.0000 0.8542 0.7500; neighbours 4 O at 1.52–1.56 Å
O ×8 at 0.0000 0.7522 0.5472; neighbours 1 P at 1.52 Å, 1 Li at 1.97 Å, 1 Mn at 2.13 Å
O ×8 at 0.7226 0.4686 0.7500; neighbours 1 P at 1.56 Å, 1 Li at 2.05 Å, 2 Mn at 2.20 Å
Volume 71.8 Å³ per formula unit, formation energy -18.04 eV per formula unit

Li2MnP5O15
Space group P2_1/m (No. 11), 46 atoms in the conventional cell
Cell: a = 5.138 Å, b = 13.924 Å, c = 7.909 Å, β = 99.01 °
Li ×4 at 0.3319 0.6467 0.3410; neighbours 4 O at 1.88–2.15 Å
Mn ×2 at 0.0000 0.5000 0.0000; neighbours 6 O at 1.88–2.24 Å
P ×4 at 0.8417 0.4107 0.3330; neighbours 4 O at 1.46–1.61 Å
P ×4 at 0.4862 0.1430 0.0174; neighbours 4 O at 1.49–1.57 Å
P ×2 at 0.1258 0.2500 0.5112; neighbours 4 O at 1.48–1.61 Å
O ×4 at 0.2758 0.5620 0.5177; neighbours 1 P at 1.46 Å, 1 Li at 1.88 Å
O ×4 at 0.6354 0.1525 0.2054; neighbours 2 P at 1.57–1.61 Å
O ×4 at 0.7939 0.8843 0.9775; neighbours 1 P at 1.50 Å, 1 Mn at 1.92 Å
O ×2 at 0.5155 0.7500 0.0474; neighbours 2 P at 1.57 Å
O ×4 at 0.0663 0.9894 0.7739; neighbours 1 P at 1.50 Å, 1 Mn at 1.88 Å
O ×2 at 0.0738 0.7500 0.3723; neighbours 1 P at 1.48 Å, 2 Li at 2.00 Å
O ×4 at 0.6402 0.4132 0.9064; neighbours 1 P at 1.49 Å, 1 Li at 2.15 Å, 1 Mn at 2.24 Å
O ×2 at 0.4081 0.2500 0.5853; neighbours 1 P at 1.48 Å, 2 Li at 1.99 Å
O ×4 at 0.9208 0.6620 0.6211; neighbours 2 P at 1.58–1.61 Å
Volume 279.4 Å³ per formula unit, formation energy -56.25 eV per formula unit

Li3Mn2P3O12
Space group P2/c (No. 13), 80 atoms in the conventional cell
Cell: a = 8.501 Å, b = 8.492 Å, c = 12.020 Å, β = 93.43 °
Li ×4 at 0.6610 0.1982 0.0466; neighbours 4 O at 1.94–2.29 Å
Li ×2 at 0.5000 0.5849 0.2500; neighbours 4 O at 1.98–2.09 Å
Li ×2 at 0.5000 0.5000 0.5000; neighbours 6 O at 2.16–2.31 Å
Li ×2 at 0.0000 0.0000 0.5000; neighbours 6 O at 2.10–2.24 Å
Li ×2 at 0.0000 0.9063 0.2500; neighbours 6 O at 2.07–2.27 Å
Mn ×4 at 0.7223 0.9924 0.3526; neighbours 6 O at 1.84–2.17 Å
Mn ×4 at 0.7931 0.5008 0.1430; neighbours 6 O at 1.85–2.21 Å
P ×2 at 0.5000 0.2818 0.2500; neighbours 4 O at 1.52–1.54 Å
P ×4 at 0.6588 0.8509 0.0953; neighbours 4 O at 1.52–1.55 Å
P ×4 at 0.8349 0.6412 0.3900; neighbours 4 O at 1.50–1.56 Å
P ×2 at 0.0000 0.2112 0.2500; neighbours 4 O at 1.53 Å
O ×4 at 0.8621 0.3107 0.2027; neighbours 1 P at 1.53 Å, 1 Mn at 1.85 Å
O ×4 at 0.0066 0.5652 0.1115; neighbours 1 P at 1.50 Å, 1 Mn at 1.95 Å
O ×4 at 0.9483 0.1026 0.3430; neighbours 1 P at 1.53 Å, 2 Li at 2.07–2.10 Å, 1 Mn at 2.15 Å
O ×4 at 0.5615 0.3879 0.1582; neighbours 1 P at 1.54 Å, 3 Li at 2.09–2.29 Å, 1 Mn at 2.21 Å
O ×4 at 0.3770 0.1774 0.1900; neighbours 1 P at 1.52 Å, 1 Mn at 1.84 Å
O ×4 at 0.6862 0.6742 0.0739; neighbours 1 P at 1.54 Å, 1 Mn at 1.90 Å, 1 Li at 2.31 Å
O ×4 at 0.7429 0.9543 0.0113; neighbours 1 P at 1.55 Å, 1 Mn at 1.96 Å, 2 Li at 2.23 Å
O ×4 at 0.2599 0.6037 0.0085; neighbours 1 P at 1.53 Å, 2 Li at 1.94–2.23 Å, 1 Mn at 2.05 Å
O ×4 at 0.7305 0.5971 0.2864; neighbours 1 P at 1.53 Å, 1 Li at 1.98 Å, 1 Mn at 2.01 Å
O ×4 at 0.4810 0.8712 0.0881; neighbours 1 P at 1.52 Å, 1 Li at 2.05 Å, 1 Mn at 2.17 Å
O ×4 at 0.7364 0.9058 0.2067; neighbours 1 P at 1.53 Å, 1 Mn at 1.91 Å, 1 Li at 2.27 Å
O ×4 at 0.8642 0.8230 0.3946; neighbours 1 P at 1.56 Å, 1 Mn at 1.93 Å, 2 Li at 2.24–2.26 Å
Volume 216.5 Å³ per formula unit, formation energy -48.77 eV per formula unit

LiMnPO4
Space group P6_3 (No. 173), 14 atoms in the conventional cell
Cell: a = 5.132 Å, c = 9.610 Å
Li ×2 at 0.0000 0.0000 0.7563; neighbours 3 O at 1.85 Å
Mn ×2 at 0.6667 0.3333 0.8794; neighbours 4 O at 1.97–2.06 Å
P ×2 at 0.6667 0.3333 0.2412; neighbours 4 O at 1.51–1.54 Å
O ×2 at 0.6667 0.3333 0.0842; neighbours 1 P at 1.51 Å, 1 Mn at 1.97 Å
O ×6 at 0.6790 0.6213 0.2963; neighbours 1 P at 1.54 Å, 1 Li at 1.85 Å, 1 Mn at 2.06 Å
Volume 109.6 Å³ per formula unit, formation energy -17.50 eV per formula unit
Same arrangement of atoms: LiVSiO4

LiMn2P2O8
Space group P1 (No. 1), 78 atoms in the conventional cell
Cell: a = 8.476 Å, b = 8.994 Å, c = 12.391 Å, α = 105.53 °, β = 99.21 °, γ = 104.64 °
Li: neighbours 4 to 5 O at 1.85–2.48 Å
Mn: neighbours 6 O at 1.86–2.42 Å
P: neighbours 4 O at 1.51–1.57 Å
O: neighbours 1 P at 1.51–1.57 Å, 1 to 2 Mn at 1.86–2.42 Å, 0 to 2 Li at 1.85–2.48 Å
Volume 142.3 Å³ per formula unit, formation energy -32.06 eV per formula unit

LiMn4P3O12
Space group Pccn (No. 56), 80 atoms in the conventional cell
Cell: a = 8.433 Å, b = 13.511 Å, c = 10.156 Å
Li ×4 at 0.7500 0.2500 0.6775; neighbours 4 O at 1.96–2.27 Å
Mn ×8 at 0.0945 0.0507 0.1877; neighbours 4 O at 1.98–2.11 Å
Mn ×8 at 0.4167 0.1490 0.9852; neighbours 4 O at 2.00–2.08 Å
P ×8 at 0.7491 0.0707 0.0709; neighbours 4 O at 1.51–1.57 Å
P ×4 at 0.2500 0.2500 0.2379; neighbours 4 O at 1.52–1.56 Å
O ×8 at 0.1491 0.0211 0.3843; neighbours 1 P at 1.57 Å, 2 Mn at 2.08 Å
O ×8 at 0.6703 0.0477 0.4420; neighbours 1 P at 1.51 Å, 1 Mn at 1.98 Å
O ×8 at 0.8678 0.0990 0.1785; neighbours 1 P at 1.53 Å, 1 Mn at 2.02 Å, 1 Li at 2.27 Å
O ×8 at 0.6353 0.1592 0.0607; neighbours 1 P at 1.54 Å, 1 Li at 1.96 Å, 1 Mn at 2.00 Å
O ×8 at 0.2677 0.1589 0.1453; neighbours 1 P at 1.56 Å, 2 Mn at 2.06–2.11 Å
O ×8 at 0.1026 0.2340 0.3213; neighbours 1 P at 1.52 Å, 1 Mn at 2.03 Å
Volume 289.3 Å³ per formula unit, formation energy -48.87 eV per formula unit

Li2Mn5P4O16
Space group P-1 (No. 2), 27 atoms in the conventional cell
Cell: a = 5.170 Å, b = 8.291 Å, c = 8.748 Å, α = 65.56 °, β = 87.15 °, γ = 76.93 °
Li ×2 at 0.3363 0.2727 0.7024; neighbours 3 O at 1.89–1.93 Å
Mn ×2 at 0.8863 0.2302 0.2156; neighbours 5 O at 2.07–2.17 Å
Mn ×1 at 0.0000 0.0000 0.0000; neighbours 6 O at 2.13–2.25 Å
Mn ×2 at 0.3586 0.4096 0.3245; neighbours 5 O at 2.08–2.20 Å
P ×2 at 0.8646 0.2246 0.5859; neighbours 4 O at 1.53 Å
P ×2 at 0.3711 0.3037 0.9935; neighbours 4 O at 1.53–1.55 Å
O ×2 at 0.6636 0.2038 0.0381; neighbours 1 P at 1.53 Å, 2 Mn at 2.09–2.25 Å
O ×2 at 0.2386 0.3166 0.1525; neighbours 1 P at 1.55 Å, 2 Mn at 2.07–2.12 Å
O ×2 at 0.9369 0.0418 0.7390; neighbours 1 P at 1.53 Å, 2 Mn at 2.11–2.19 Å
O ×2 at 0.1159 0.2965 0.5230; neighbours 1 P at 1.53 Å, 1 Li at 1.90 Å, 1 Mn at 2.11 Å
O ×2 at 0.7242 0.2052 0.4447; neighbours 1 P at 1.54 Å, 2 Mn at 2.08–2.20 Å
O ×2 at 0.2247 0.2041 0.9256; neighbours 1 P at 1.53 Å, 1 Li at 1.89 Å, 1 Mn at 2.13 Å
O ×2 at 0.6496 0.5040 0.1455; neighbours 1 P at 1.54 Å, 2 Mn at 2.15–2.17 Å
O ×2 at 0.6629 0.3546 0.6410; neighbours 1 P at 1.53 Å, 1 Li at 1.93 Å, 1 Mn at 2.08 Å
Volume 332.1 Å³ per formula unit, formation energy -67.96 eV per formula unit

* * *

## Relaxed crystal structure (±0.03 eV/atom)

LiMnP2O7
Space group P-1 (No. 2), 22 atoms in the conventional cell
Cell: a = 6.098 Å, b = 6.159 Å, c = 7.102 Å, α = 68.19 °, β = 74.28 °, γ = 80.49 °
Li ×2 at 0.6645 0.0875 0.8415; neighbours 5 O at 1.85–2.19 Å
Mn ×2 at 0.9452 0.2684 0.2152; neighbours 5 O at 1.88–2.24 Å
P ×2 at 0.8187 0.7878 0.2407; neighbours 4 O at 1.47–1.57 Å
P ×2 at 0.6065 0.6336 0.6985; neighbours 4 O at 1.46–1.63 Å
O ×2 at 0.0079 0.0602 0.7517; neighbours 1 P at 1.55 Å, 1 Mn at 1.93 Å, 1 Li at 2.02 Å
O ×2 at 0.9448 0.6075 0.1327; neighbours 1 P at 1.56 Å, 2 Mn at 1.95–2.24 Å
O ×2 at 0.7569 0.7935 0.7260; neighbours 1 P at 1.54 Å, 1 Mn at 1.92 Å, 1 Li at 2.19 Å
O ×2 at 0.7289 0.6190 0.4691; neighbours 2 P at 1.57–1.63 Å
O ×2 at 0.6419 0.9355 0.1363; neighbours 1 P at 1.47 Å, 2 Li at 1.86–1.93 Å
O ×2 at 0.6107 0.3919 0.8427; neighbours 1 P at 1.46 Å, 1 Li at 1.85 Å
O ×2 at 0.6294 0.2459 0.3278; neighbours 1 P at 1.53 Å, 1 Mn at 1.88 Å
Volume 118.9 Å³ per formula unit, formation energy -2.399 eV/atom